# Crystal structures of Fe4O13 (calculated, ±7 meV/atom)

1) C2/m, 180.4 Å³ per formula unit, energy above the lowest 133 meV/atom; a = 9.295 Å, b = 8.074 Å, c = 6.198 Å, β = 129.1 °
   Fe: 6 O at 1.74–2.26 Å
   O: 0 to 1 O at 1.32–1.45 Å, 0 to 2 Fe at 1.74–2.26 Å
2) P1, 205.3 Å³ per formula unit, energy above the lowest 0 meV/atom; a = 5.907 Å, b = 6.035 Å, c = 7.140 Å, α = 67.3 °, β = 71.8 °, γ = 62.4 °
   Fe: 5 to 6 O at 1.69–2.52 Å
   O: 0 to 1 O at 1.21–1.43 Å, 0 to 2 Fe at 1.69–2.52 Å


# Average Na voltages between lowest structures, 0 K (±0.13 V)

composition without Na,step,Na per unit of it,voltage against Na metal (V)
FeO3,Na2FeO3 to Na3FeO3,2 to 3,2.13
FeO3,Na3FeO3 to Na4FeO3,3 to 4,0.29
FeO4,Na2FeO4 to Na3FeO4,2 to 3,2.93
FeO4,Na3FeO4 to Na4FeO4,3 to 4,2.17
FeO4,Na4FeO4 to Na5FeO4,4 to 5,1.66
FePO4,FePO4 to Na2Fe3P3O12,0 to 0.67,3.26
FePO4,Na2Fe3P3O12 to NaFePO4,0.67 to 1,2.47


# Average Li voltages between lowest structures, 0 K

composition without Li,step,Li per unit of it,voltage against Li metal (V),± (V)
Fe5O8,LiFe5O8 to Li3Fe5O8,1 to 3,2.06,0.13
Fe5O12,Li6Fe5O12 to Li7Fe5O12,6 to 7,4.31,0.2
Fe5P4O16,Fe5P4O16 to Li2Fe5P4O16,0 to 2,2.91,0.15
Fe5P8O28,LiFe5P8O28 to Li6Fe5P8O28,1 to 6,3.40,0.14
Fe7O12,Li4Fe7O12 to Li5Fe7O12,4 to 5,2.90,0.2
Fe23O32,Fe23O32 to LiFe23O32,0 to 1,3.08,0.4
Fe23O32,LiFe23O32 to Li9Fe23O32,1 to 9,1.85,0.13


# Mixtures of solids and their lowest-energy products at 0 K

Fe2O3 + 2 Y -> 2 Fe + Y2O3
Formation energies (kJ/mol): Fe2O3 -830; Y 0; Fe 0; Y2O3 -1924.
ΔE = 2×(0) + 1×(-1924) − 1×(-830) − 2×(0) = -1094 ± 13 kJ/mol

PI3 + AsI3: no products of lower energy found

SrTe + Ag2Te: no products of lower energy found

BaF2 + ReF7: no products of lower energy found

Au2O3 + 2 In -> 2 Au + In2O3
Formation energies (kJ/mol): Au2O3 -31; In 0; Au 0; In2O3 -929.
ΔE = 2×(0) + 1×(-929) − 1×(-31) − 2×(0) = -898 ± 13 kJ/mol

La2Se3 + 2 Li -> 2 LaSe + Li2Se
Formation energies (kJ/mol): La2Se3 -1111.0; Li 0.0; LaSe -426.8; Li2Se -420.7.
ΔE = 2×(-426.8) + 1×(-420.7) − 1×(-1111.0) − 2×(0.0) ≈ -163 ± 30 kJ/mol

EuF2 + Fe: no products of lower energy found

MoO2 + Tl: no products of lower energy found

RuBr3 + Lu -> Ru + LuBr3
Formation energies (kJ/mol): RuBr3 -138; Lu 0; Ru 0; LuBr3 -768.
ΔE = 1×(0) + 1×(-768) − 1×(-138) − 1×(0) = -630 ± 10 kJ/mol

RhCl3 + ZnCl2: no products of lower energy found